T3Ir (Pnma), T = La, Pr, Nd, Sm, Tb, Dy, Ho, Er, Tm and Lu (calculated, from a machine-learned potential, ±0.05 eV per atom)

| compound | a (Å) | b (Å) | c (Å) | formation energy from the elements (eV per formula unit) |
| --- | --- | --- | --- | --- |
| La3Ir | 7.416 | 10.081 | 6.617 | -1.50 |
| Pr3Ir | 7.322 | 9.672 | 6.462 | -1.77 |
| Nd3Ir | 7.302 | 9.590 | 6.428 | -1.82 |
| Sm3Ir | 7.314 | 9.386 | 6.357 | -1.93 |
| Tb3Ir | 7.223 | 9.249 | 6.310 | -2.09 |
| Dy3Ir | 7.208 | 9.147 | 6.271 | -2.21 |
| Ho3Ir | 7.197 | 9.084 | 6.249 | -2.27 |
| Er3Ir | 7.192 | 9.024 | 6.236 | -2.31 |
| Tm3Ir | 7.194 | 8.963 | 6.213 | -2.33 |
| Lu3Ir | 7.142 | 8.833 | 6.220 | -2.34 |


J2IrAg (Fm-3m), J = Nd, Pm, Sm, Gd, Er, Tm and Yb (±5 kJ/mol per atom)

Nd2IrAg: a 7.140 Å; shortest distance from J 3.09 Å; energy of formation -179 kJ/mol. Pm2IrAg: a 7.102 Å; shortest distance from J 3.08 Å; energy of formation -187 kJ/mol. Sm2IrAg: a 7.069 Å; shortest distance from J 3.06 Å; energy of formation -194 kJ/mol. Gd2IrAg: a 7.031 Å; shortest distance from J 3.04 Å; energy of formation -197 kJ/mol. Er2IrAg: a 6.892 Å; shortest distance from J 2.98 Å; energy of formation -241 kJ/mol. Tm2IrAg: a 6.869 Å; shortest distance from J 2.97 Å; energy of formation -243 kJ/mol. Yb2IrAg: a 6.878 Å; shortest distance from J 2.98 Å; energy of formation -134 kJ/mol.